## Polymorphs of ScZrCo2 (computed, machine-learned potential, ±0.6 kcal/mol)

A) P4/mmm, 63.2 Å³ per formula unit, relative energy 0.6 kcal/mol
   Zr: 8 Co at 2.74 Å, 2 Zr at 3.16 Å, 4 Sc at 3.16 Å
   Sc: 8 Co at 2.74 Å, 2 Sc at 3.16 Å, 4 Zr at 3.16 Å
   Co: 4 Zr at 2.74 Å, 4 Sc at 2.74 Å, 6 Co at 3.16 Å

B) Fm-3m, 63.2 Å³ per formula unit, relative energy 0.0 kcal/mol
   Zr: 8 Co at 2.74 Å, 6 Sc at 3.16 Å
   Sc: 8 Co at 2.74 Å, 6 Zr at 3.16 Å
   Co: 4 Sc at 2.74 Å, 4 Zr at 2.74 Å, 6 Co at 3.16 Å


## Polymorphs of ScZrRu2

1) Imm2, 67.4 Å³ per formula unit, energy above the lowest 24.5 kcal/mol; a = 3.245 Å, b = 4.375 Å, c = 9.499 Å
   Zr (0.500, 0.500, 0.385): 8 Ru at 2.73–3.28 Å, 4 Sc at 3.02–3.10 Å, 4 Zr at 3.25–4.37 Å
   Sc (0.500, 0.000, 0.617): 8 Ru at 2.73–3.25 Å, 4 Zr at 3.02–3.10 Å, 2 Sc at 3.25 Å
   Ru (0.000, 0.500, 0.628): 4 Sc at 2.73 Å, 6 Ru at 2.81–3.29 Å, 4 Zr at 2.82–3.28 Å
   Ru (0.000, 0.000, 0.370): 4 Zr at 2.73 Å, 6 Ru at 2.81–3.29 Å, 4 Sc at 2.85–3.25 Å
2) Fm-3m, 66.2 Å³ per formula unit, energy above the lowest 0.0 kcal/mol; a = 6.422 Å
   Zr (0.000, 0.000, 0.000): 8 Ru at 2.78 Å, 6 Sc at 3.21 Å
   Sc (0.500, 0.000, 0.000): 8 Ru at 2.78 Å, 6 Zr at 3.21 Å
   Ru (0.250, 0.750, 0.750): 4 Sc at 2.78 Å, 4 Zr at 2.78 Å, 6 Ru at 3.21 Å


## Polymorphs of Se (±0.6 kJ/mol)

A) P2_1/c, 29.3 Å³ per formula unit, energy above the lowest 2.1 kJ/mol; a = 14.914 Å, b = 14.585 Å, c = 8.648 Å, β = 94.2 °
   Se: 2 Se at 2.33–2.35 Å

B) P3_121, 26.1 Å³ per formula unit, energy above the lowest 0.0 kJ/mol; a = 4.265 Å, c = 4.973 Å
   Se: 2 Se at 2.38 Å

C) R-3, 26.5 Å³ per formula unit, energy above the lowest 1.3 kJ/mol; a = 11.247 Å, c = 4.361 Å
   Se: 2 Se at 2.36 Å

D) P2_1/c, 28.8 Å³ per formula unit, energy above the lowest 2.1 kJ/mol; a = 9.047 Å, b = 8.930 Å, c = 14.507 Å, β = 128.2 °
   Se: 2 Se at 2.33–2.35 Å

E) P2_1/c, 29.3 Å³ per formula unit, energy above the lowest 2.2 kJ/mol; a = 9.121 Å, b = 7.995 Å, c = 12.866 Å, β = 90.3 °
   Se: 2 Se at 2.33–2.35 Å

F) Pm-3m, 21.7 Å³ per formula unit, energy above the lowest 22.3 kJ/mol; a = 2.789 Å
   Se: 6 Se at 2.79 Å

G) P2_12_12, 24.0 Å³ per formula unit, energy above the lowest 19.0 kJ/mol; a = 4.763 Å, b = 7.405 Å, c = 2.718 Å
   Se: 3 Se at 2.32–2.72 Å

H) R-3m, 25.0 Å³ per formula unit, energy above the lowest 17.4 kJ/mol; a = 3.361 Å, c = 15.336 Å
   Se: 1 Se at 2.15 Å


## Polymorphs of SeO2F2 (±0.8 kcal/mol)

a) P2_1/c, 76.2 Å³ per formula unit, relative energy 0.0 kcal/mol; a = 5.554 Å, b = 14.724 Å, c = 7.692 Å, β = 104.2 °
   Se: 2 O at 1.57 Å, 2 F at 1.68 Å
   O: 1 Se at 1.57 Å
   F: 1 Se at 1.68 Å
b) P4_12_12, 79.5 Å³ per formula unit, relative energy 0.5 kcal/mol; a = 5.415 Å, c = 10.843 Å
   Se: 2 O at 1.57 Å, 2 F at 1.68 Å
   O: 1 Se at 1.57 Å
   F: 1 Se at 1.68 Å


## Polymorphs of SeO3 (±0.6 kcal/mol)

1) P2_12_12_1, 57.1 Å³ per formula unit, relative energy 0.3 kcal/mol; a = 4.267 Å, b = 5.955 Å, c = 8.994 Å
   Se (0.257, 0.377, 0.095): 4 O at 1.58–1.78 Å
   O (0.062, 0.599, 0.070): 1 Se at 1.58 Å
   O (0.447, 0.308, 0.238): 1 Se at 1.58 Å
   O (0.007, 0.142, 0.063): 2 Se at 1.77 Å
2) P-42_1c, 58.2 Å³ per formula unit, relative energy 0.0 kcal/mol; a = 9.505 Å, c = 5.156 Å
   Se (0.274, 0.513, 0.564): 4 O at 1.57–1.78 Å
   O (0.258, 0.605, 0.818): 1 Se at 1.58 Å
   O (0.898, 0.117, 0.839): 2 Se at 1.77 Å
   O (0.055, 0.345, 0.893): 1 Se at 1.57 Å


## Polymorphs of Si (±0.6 kJ/mol)

A) Fd-3m, 23.0 Å³ per formula unit, relative energy 40.4 kJ/mol
   Si: 0 to 4 Si at 2.29–2.42 Å
B) I4_1/amd, 15.1 Å³ per formula unit, relative energy 35.6 kJ/mol
   Si: 4 Si at 2.47 Å
C) P1, 19.2 Å³ per formula unit, relative energy 33.7 kJ/mol
   Si: 3 to 5 Si at 2.25–2.59 Å
D) Fd-3m, 19.9 Å³ per formula unit, relative energy 0.0 kJ/mol
   Si: 4 Si at 2.35 Å